## Crystal structure (calculated, machine-learned potential, ±0.03 eV per atom)

### Li4BaNiO4
Space group P2_1/c (No. 14), 80 atoms in the conventional cell
Cell: a = 5.607 Å, b = 15.058 Å, c = 11.088 Å, β = 108.28 °
Ba ×4 at 0.3941 0.7972 0.7723; neighbours 8 O at 2.61–3.12 Å
Ba ×4 at 0.9336 0.5600 0.3273; neighbours 8 O at 2.57–3.38 Å
Li ×4 at 0.0814 0.9296 0.5475; neighbours 4 O at 1.83–2.08 Å
Li ×4 at 0.1737 0.1594 0.6083; neighbours 4 O at 1.90–2.05 Å
Li ×4 at 0.5680 0.6572 0.0159; neighbours 4 O at 1.85–2.29 Å
Li ×4 at 0.3302 0.6128 0.6299; neighbours 4 O at 1.89–2.14 Å
Li ×4 at 0.6203 0.9258 0.0283; neighbours 4 O at 1.85–2.10 Å
Li ×4 at 0.6578 0.4686 0.0715; neighbours 4 O at 1.88–2.06 Å
Li ×4 at 0.8955 0.3693 0.2171; neighbours 4 O at 1.88–2.08 Å
Li ×4 at 0.1105 0.7335 0.4917; neighbours 4 O at 1.91–2.34 Å
Ni ×4 at 0.3678 0.0223 0.7064; neighbours 4 O at 1.90–1.98 Å
Ni ×4 at 0.8101 0.7790 0.1322; neighbours 4 O at 1.93–2.00 Å
O ×4 at 0.5425 0.1987 0.9630; neighbours 4 Li at 1.92–2.29 Å, 1 Ni at 1.96 Å, 2 Ba at 2.84–3.12 Å
O ×4 at 0.4648 0.6292 0.8320; neighbours 5 Li at 1.92–2.14 Å, 1 Ni at 1.98 Å, 1 Ba at 2.61 Å
O ×4 at 0.5334 0.9880 0.8767; neighbours 3 Li at 1.85–2.04 Å, 1 Ni at 1.90 Å, 3 Ba at 2.57–3.31 Å
O ×4 at 0.5282 0.4307 0.8918; neighbours 4 Li at 1.85–2.08 Å, 1 Ni at 1.96 Å, 2 Ba at 2.84–2.95 Å
O ×4 at 0.9909 0.9588 0.3703; neighbours 5 Li at 1.88–2.05 Å, 1 Ni at 1.94 Å, 1 Ba at 2.81 Å
O ×4 at 0.9543 0.7484 0.3130; neighbours 3 Li at 1.90–2.08 Å, 1 Ni at 1.97 Å, 3 Ba at 2.73–3.11 Å
O ×4 at 0.0240 0.3864 0.4112; neighbours 4 Li at 1.89–2.34 Å, 1 Ni at 2.00 Å, 2 Ba at 2.77–2.95 Å
O ×4 at 0.0473 0.1782 0.4286; neighbours 4 Li at 1.83–2.07 Å, 1 Ni at 1.93 Å, 2 Ba at 2.79–3.38 Å
Volume 111.1 Å³ per formula unit, formation energy −20.00 eV per formula unit